# Crystal structures (calculated, from a machine-learned potential, ±0.03 eV/atom)

MgMn4O4F4
Space group P1 (No. 1), 13 atoms in the conventional cell
Cell: a = 5.202 Å, b = 5.612 Å, c = 5.866 Å, α = 83.52 °, β = 72.40 °, γ = 83.06 °
Mg ×1 at 0.9042 0.4196 0.7924
Mn ×1 at 0.0381 0.4110 0.2582
Mn ×1 at 0.9961 0.9104 0.9221
Mn ×1 at 0.4967 0.1952 0.6138
Mn ×1 at 0.4590 0.7299 0.3466
O ×1 at 0.7550 0.1043 0.8007
O ×1 at 0.7982 0.6383 0.0560
O ×1 at 0.3116 0.9345 0.6293
O ×1 at 0.2413 0.4223 0.5002
F ×1 at 0.6901 0.5071 0.5692
F ×1 at 0.7870 0.1175 0.2898
F ×1 at 0.1808 0.2507 0.9464
F ×1 at 0.2307 0.7592 0.1085
Volume 161.5 Å³ per formula unit, formation energy -2.454 eV/atom

---

MgMn6O8F4
Space group Cm (No. 8), 38 atoms in the conventional cell
Cell: a = 8.391 Å, b = 6.226 Å, c = 8.819 Å, β = 90.58 °
Mg ×2 at 0.7151 0.0000 0.9938
Mn ×2 at 0.0447 0.0000 0.9932
Mn ×2 at 0.9873 0.0000 0.6646
Mn ×2 at 0.9792 0.0000 0.3491
Mn ×2 at 0.4576 0.0000 0.1772
Mn ×2 at 0.4541 0.0000 0.8215
Mn ×2 at 0.5271 0.0000 0.5003
O ×2 at 0.1179 0.0000 0.5009
O ×4 at 0.5239 0.1895 0.0035
O ×4 at 0.4954 0.1919 0.6668
O ×4 at 0.4888 0.1936 0.3340
O ×2 at 0.8807 0.0000 0.8542
F ×2 at 0.2158 0.0000 0.8326
F ×2 at 0.2080 0.0000 0.1469
F ×2 at 0.7842 0.0000 0.5029
F ×2 at 0.8400 0.0000 0.1684
Volume 230.4 Å³ per formula unit, formation energy -2.227 eV/atom

---

MgMn6O7F5
Space group P1 (No. 1), 19 atoms in the conventional cell
Cell: a = 5.117 Å, b = 5.699 Å, c = 7.486 Å, α = 82.32 °, β = 83.69 °, γ = 80.81 °
Mg ×1 at 0.4813 0.5118 0.5121
Mn ×1 at 0.5132 0.4837 0.0112
Mn ×1 at 0.6058 0.8961 0.6915
Mn ×1 at 0.4522 0.1304 0.3227
Mn ×1 at 0.9956 0.3152 0.6795
Mn ×1 at 0.9709 0.6552 0.3094
Mn ×1 at 0.9945 0.9975 0.0080
O ×1 at 0.9084 0.0216 0.7704
O ×1 at 0.8759 0.7045 0.0815
O ×1 at 0.6447 0.1783 0.0970
O ×1 at 0.6580 0.4975 0.7572
O ×1 at 0.6361 0.8192 0.4158
O ×1 at 0.3422 0.1864 0.5709
O ×1 at 0.3307 0.4738 0.2553
F ×1 at 0.8205 0.3392 0.4262
F ×1 at 0.3752 0.8106 0.9352
F ×1 at 0.1023 0.6277 0.5623
F ×1 at 0.1367 0.9804 0.2450
F ×1 at 0.1559 0.2875 0.9323
Volume 212.7 Å³ per formula unit, formation energy -2.378 eV/atom

---

MgMn6O7F5
Space group P1 (No. 1), 19 atoms in the conventional cell
Cell: a = 5.136 Å, b = 5.733 Å, c = 7.407 Å, α = 83.21 °, β = 87.86 °, γ = 81.98 °
Mg ×1 at 0.4771 0.2068 0.8291
Mn ×1 at 0.5775 0.5633 0.0630
Mn ×1 at 0.5307 0.7993 0.6549
Mn ×1 at 0.4751 0.1561 0.3523
Mn ×1 at 0.9728 0.2953 0.6752
Mn ×1 at 0.0147 0.6598 0.3435
Mn ×1 at 0.9915 0.9852 0.9990
O ×1 at 0.8075 0.0008 0.7843
O ×1 at 0.8929 0.7019 0.1102
O ×1 at 0.6507 0.4937 0.7636
O ×1 at 0.6793 0.8445 0.4235
O ×1 at 0.3363 0.1177 0.5909
O ×1 at 0.3281 0.4663 0.2760
O ×1 at 0.1098 0.2717 0.9004
F ×1 at 0.8371 0.3292 0.4351
F ×1 at 0.6203 0.1785 0.0966
F ×1 at 0.3645 0.8367 0.8979
F ×1 at 0.1418 0.6210 0.5858
F ×1 at 0.1783 0.9842 0.2268
Volume 214.4 Å³ per formula unit, formation energy -2.356 eV/atom

---

MgMn6O11F
Space group P1 (No. 1), 19 atoms in the conventional cell
Cell: a = 5.519 Å, b = 5.694 Å, c = 6.838 Å, α = 70.80 °, β = 73.91 °, γ = 82.54 °
Mg ×1 at 0.3422 0.8423 0.1575
Mn ×1 at 0.6818 0.6593 0.8201
Mn ×1 at 0.3135 0.3643 0.6639
Mn ×1 at 0.7425 0.6060 0.3303
Mn ×1 at 0.3356 0.3523 0.1549
Mn ×1 at 0.9827 0.0060 0.5137
Mn ×1 at 0.9367 0.0601 0.9985
O ×1 at 0.0177 0.6762 0.6822
O ×1 at 0.9592 0.8685 0.2875
O ×1 at 0.6066 0.5280 0.6273
O ×1 at 0.2581 0.1959 0.9693
O ×1 at 0.0640 0.1433 0.7008
O ×1 at 0.7224 0.8012 0.0417
O ×1 at 0.4130 0.4884 0.3555
O ×1 at 0.9990 0.3269 0.3109
O ×1 at 0.6596 0.9892 0.6435
O ×1 at 0.3257 0.6552 0.9685
O ×1 at 0.6777 0.3399 0.0209
F ×1 at 0.3618 0.0096 0.3551
Volume 194.8 Å³ per formula unit, formation energy -2.056 eV/atom

---

MgMn6O10F2
Space group Cm (No. 8), 38 atoms in the conventional cell
Cell: a = 7.995 Å, b = 6.209 Å, c = 8.568 Å, β = 92.55 °
Mg ×2 at 0.7977 0.5000 0.6766
Mn ×2 at 0.4953 0.5000 0.0079
Mn ×2 at 0.5074 0.5000 0.3211
Mn ×2 at 0.4654 0.5000 0.6615
Mn ×2 at 0.0805 0.5000 0.8518
Mn ×2 at 0.9557 0.5000 0.1628
Mn ×2 at 0.0475 0.5000 0.4890
O ×2 at 0.3511 0.5000 0.1563
O ×2 at 0.3297 0.5000 0.8335
O ×4 at 0.0033 0.6948 0.0001
O ×4 at 0.9886 0.6966 0.3308
O ×4 at 0.9978 0.6898 0.6692
O ×2 at 0.6597 0.5000 0.1734
O ×2 at 0.6332 0.5000 0.5120
F ×2 at 0.3007 0.5000 0.4725
F ×2 at 0.6730 0.5000 0.8526
Volume 212.5 Å³ per formula unit, formation energy -2.035 eV/atom

MgMn6O7F5
Space group P1 (No. 1), 19 atoms in the conventional cell
Cell: a = 5.108 Å, b = 5.925 Å, c = 7.624 Å, α = 79.21 °, β = 82.66 °, γ = 78.73 °
Mg ×1; neighbours 3 F at 1.96–2.09 Å, 3 O at 1.97–2.03 Å
Mn ×1; neighbours 4 O at 1.86–1.92 Å, 1 F at 2.41 Å
Mn ×1; neighbours 4 O at 1.87–2.00 Å, 2 F at 2.50–2.55 Å
Mn ×1; neighbours 4 O at 1.86–1.99 Å, 2 F at 2.16–2.49 Å
Mn ×1; neighbours 2 O at 2.02 Å, 4 F at 2.07–2.37 Å
Mn ×1; neighbours 3 O at 1.89–1.93 Å, 3 F at 1.93–2.33 Å
Mn ×1; neighbours 3 O at 1.82–1.95 Å, 3 F at 1.95–2.14 Å
O ×1; neighbours 2 Mn at 1.82–1.89 Å, 1 Mg at 2.03 Å
O ×1; neighbours 3 Mn at 1.92–1.99 Å, 1 Mg at 1.98 Å
O ×1; neighbours 3 Mn at 1.86–2.02 Å
O ×1; neighbours 3 Mn at 1.90–1.93 Å
O ×1; neighbours 3 Mn at 1.86–2.02 Å
O ×1; neighbours 3 Mn at 1.90–1.95 Å
O ×1; neighbours 3 Mn at 1.92–2.00 Å, 1 Mg at 1.97 Å
F ×1; neighbours 3 Mn at 2.07–2.16 Å
F ×1; neighbours 1 Mg at 1.99 Å, 3 Mn at 2.14–2.55 Å
F ×1; neighbours 3 Mn at 1.93–2.50 Å
F ×1; neighbours 1 Mg at 1.96 Å, 3 Mn at 2.09–2.49 Å
F ×1; neighbours 3 Mn at 1.95–2.41 Å, 1 Mg at 2.09 Å
Volume 221.3 Å³ per formula unit, formation energy -2.368 eV/atom

MgMn6O7F5
Space group P1 (No. 1), 19 atoms in the conventional cell
Cell: a = 5.607 Å, b = 5.757 Å, c = 7.724 Å, α = 68.60 °, β = 69.49 °, γ = 67.02 °
Mg ×1; neighbours 4 F at 1.90–2.05 Å, 2 O at 2.01–2.09 Å
Mn ×1; neighbours 4 O at 1.85–2.04 Å, 2 F at 2.11–2.26 Å, 1 Mn at 2.72 Å
Mn ×1; neighbours 4 O at 1.88–1.95 Å, 2 F at 2.25–2.28 Å
Mn ×1; neighbours 4 O at 1.82–2.07 Å, 1 F at 2.28 Å, 1 Mn at 2.72 Å
Mn ×1; neighbours 5 O at 2.04–2.52 Å, 2 F at 2.37–2.49 Å
Mn ×1; neighbours 3 O at 1.84–1.92 Å, 3 F at 2.02–2.14 Å
Mn ×1; neighbours 3 O at 1.85–2.00 Å, 3 F at 1.95–2.25 Å
O ×1; neighbours 3 Mn at 1.85–1.92 Å
O ×1; neighbours 3 Mn at 1.85–2.04 Å
O ×1; neighbours 4 Mn at 1.93–2.39 Å
O ×1; neighbours 3 Mn at 1.82–2.52 Å, 1 Mg at 2.09 Å
O ×1; neighbours 3 Mn at 1.84–2.07 Å
O ×1; neighbours 3 Mn at 1.87–2.04 Å, 1 Mg at 2.01 Å
O ×1; neighbours 4 Mn at 1.94–2.09 Å
F ×1; neighbours 1 Mg at 1.90 Å, 3 Mn at 2.02–2.49 Å
F ×1; neighbours 1 Mg at 1.94 Å, 2 Mn at 2.14–2.20 Å
F ×1; neighbours 1 Mg at 1.96 Å, 2 Mn at 2.11–2.25 Å
F ×1; neighbours 1 Mg at 2.05 Å, 3 Mn at 2.10–2.28 Å
F ×1; neighbours 3 Mn at 1.95–2.37 Å
Volume 207.3 Å³ per formula unit, formation energy -2.385 eV/atom

MgMn6O7F5
Space group P1 (No. 1), 19 atoms in the conventional cell
Cell: a = 5.068 Å, b = 5.824 Å, c = 7.657 Å, α = 79.39 °, β = 84.86 °, γ = 81.79 °
Mg ×1; neighbours 2 F at 1.92–2.07 Å, 4 O at 1.99–2.09 Å
Mn ×1; neighbours 3 O at 2.06–2.10 Å, 2 F at 2.17–2.33 Å
Mn ×1; neighbours 3 O at 1.86–1.99 Å, 3 F at 1.95–2.52 Å
Mn ×1; neighbours 4 O at 1.84–2.01 Å, 1 F at 2.04 Å
Mn ×1; neighbours 4 O at 1.85–2.12 Å, 2 F at 2.17–2.33 Å
Mn ×1; neighbours 4 O at 1.79–2.25 Å, 2 F at 1.96–2.03 Å
Mn ×1; neighbours 2 O at 1.83–1.88 Å, 4 F at 1.95–2.17 Å
O ×1; neighbours 3 Mn at 1.93–2.01 Å, 1 Mg at 1.99 Å
O ×1; neighbours 2 Mn at 1.79–1.83 Å
O ×1; neighbours 3 Mn at 1.86–2.10 Å
O ×1; neighbours 3 Mn at 1.89–2.25 Å, 1 Mg at 2.09 Å
O ×1; neighbours 3 Mn at 1.88–2.12 Å, 1 Mg at 2.03 Å
O ×1; neighbours 3 Mn at 1.84–2.10 Å, 1 Mg at 2.03 Å
O ×1; neighbours 3 Mn at 1.85–2.06 Å
F ×1; neighbours 3 Mn at 1.95–2.33 Å
F ×1; neighbours 3 Mn at 2.04–2.33 Å, 1 Mg at 2.07 Å
F ×1; neighbours 3 Mn at 1.95–2.17 Å
F ×1; neighbours 3 Mn at 1.96–2.52 Å
F ×1; neighbours 1 Mg at 1.92 Å, 2 Mn at 2.03–2.05 Å
Volume 219.4 Å³ per formula unit, formation energy -2.319 eV/atom

MgMn6O8F4
Space group P1 (No. 1), 19 atoms in the conventional cell
Cell: a = 4.269 Å, b = 4.585 Å, c = 10.458 Å, α = 98.49 °, β = 92.52 °, γ = 90.51 °
Mg ×1; neighbours 5 O at 2.01–2.48 Å, 1 F at 2.03 Å
Mn ×1; neighbours 4 O at 1.89–1.98 Å, 2 F at 2.09–2.12 Å
Mn ×1; neighbours 3 O at 1.81–1.90 Å, 2 F at 1.95–2.00 Å
Mn ×1; neighbours 3 O at 1.82–1.93 Å, 2 F at 1.90–2.05 Å, 1 Mn at 2.82 Å
Mn ×1; neighbours 4 O at 1.85–2.06 Å, 2 F at 1.90–2.57 Å
Mn ×1; neighbours 4 O at 1.80–1.94 Å, 2 F at 1.88–2.09 Å
Mn ×1; neighbours 5 O at 2.05–2.38 Å, 1 F at 2.44 Å, 1 Mn at 2.82 Å
O ×1; neighbours 3 Mn at 1.90–2.23 Å, 2 Mg at 2.15–2.48 Å
O ×1; neighbours 3 Mn at 1.85–1.92 Å
O ×1; neighbours 3 Mn at 1.84–2.06 Å
O ×1; neighbours 3 Mn at 1.82–2.05 Å
O ×1; neighbours 3 Mn at 1.85–1.98 Å
O ×1; neighbours 2 Mn at 1.81–1.94 Å, 1 Mg at 2.01 Å
O ×1; neighbours 3 Mn at 1.80–1.90 Å
O ×1; neighbours 3 Mn at 1.93–2.38 Å, 2 Mg at 2.20 Å
F ×1; neighbours 3 Mn at 1.88–2.09 Å
F ×1; neighbours 3 Mn at 1.95–2.44 Å
F ×1; neighbours 2 Mn at 1.90–2.57 Å, 1 Mg at 2.03 Å
F ×1; neighbours 3 Mn at 1.90–2.12 Å
Volume 202.2 Å³ per formula unit, formation energy -2.206 eV/atom